# Relaxed crystal structures (calculated, ±0.03 eV per atom)

### Li24CrTi11O36
Space group P1 (No. 1), 72 atoms in the conventional cell
Cell: a = 5.034 Å, b = 9.641 Å, c = 13.273 Å, α = 88.28 °, β = 79.18 °, γ = 80.33 °
Li: neighbours 6 O at 2.00–2.28 Å
Ti: neighbours 6 O at 1.89–2.02 Å, 0 to 2 Ti at 2.89 Å
Cr: neighbours 6 O at 1.83–1.99 Å
O: neighbours 1 to 2 Ti at 1.89–2.02 Å, 4 Li at 2.00–2.28 Å, 0 to 1 Cr at 1.83–1.99 Å
Volume 623.8 Å³ per formula unit, formation energy -204.15 eV per formula unit

### Li2Cr3TiO8
Space group P4_32_12 (No. 96), 56 atoms in the conventional cell
Cell: a = 8.186 Å, c = 8.296 Å
Li ×8 at 0.4993 0.7523 0.8741; neighbours 4 O at 1.94–1.96 Å
Ti ×4 at 0.3767 0.3767 0.0000; neighbours 6 O at 1.93–1.98 Å
Cr ×8 at 0.3746 0.1290 0.7491; neighbours 6 O at 1.97–1.99 Å
Cr ×4 at 0.3710 0.6290 0.2500; neighbours 6 O at 1.87–1.95 Å
O ×8 at 0.3923 0.3709 0.7638; neighbours 2 Cr at 1.94–1.99 Å, 1 Li at 1.96 Å, 1 Ti at 1.96 Å
O ×8 at 0.3881 0.1409 0.9879; neighbours 1 Ti at 1.93 Å, 1 Li at 1.96 Å, 2 Cr at 1.98 Å
O ×8 at 0.3832 0.8565 0.2611; neighbours 3 Cr at 1.87–1.99 Å, 1 Li at 1.96 Å
O ×8 at 0.3826 0.6343 0.4851; neighbours 1 Li at 1.94 Å, 2 Cr at 1.95–1.97 Å, 1 Ti at 1.98 Å
Volume 139.0 Å³ per formula unit, formation energy -35.20 eV per formula unit
Same arrangement of atoms: Li2MnCr3O8, Li2Cr3SnO8, Li2CoFe3O8, Li2CoNi3O8

### Li2Cr3TiO8
Space group Cm (No. 8), 28 atoms in the conventional cell
Cell: a = 10.115 Å, b = 5.765 Å, c = 5.722 Å, β = 122.07 °
Li ×4 at 0.7720 0.7594 0.5084; neighbours 5 O at 2.07–2.15 Å
Ti ×2 at 0.5009 0.5000 0.0361; neighbours 6 O at 1.87–2.05 Å
Cr ×2 at 0.9965 0.5000 0.9856; neighbours 6 O at 1.84–1.96 Å
Cr ×4 at 0.7436 0.7481 0.9887; neighbours 6 O at 1.98–2.01 Å
O ×2 at 0.7248 0.0000 0.2062; neighbours 3 Cr at 1.96–1.99 Å, 2 Li at 2.07 Å
O ×2 at 0.7690 0.5000 0.7767; neighbours 3 Cr at 1.95–1.98 Å, 2 Li at 2.15 Å
O ×2 at 0.7244 0.5000 0.2120; neighbours 1 Ti at 1.93 Å, 2 Cr at 1.99 Å, 2 Li at 2.12 Å
O ×2 at 0.7729 0.0000 0.7844; neighbours 1 Ti at 1.97 Å, 2 Cr at 1.98 Å, 2 Li at 2.10 Å
O ×4 at 0.9779 0.2595 0.2069; neighbours 1 Ti at 1.87 Å, 2 Cr at 1.95–2.01 Å
O ×4 at 0.5122 0.7541 0.7954; neighbours 2 Cr at 1.84–1.99 Å, 1 Ti at 2.05 Å, 1 Li at 2.09 Å
Volume 141.4 Å³ per formula unit, formation energy -34.17 eV per formula unit

### Li24Cr7Ti5O36
Space group P1 (No. 1), 72 atoms in the conventional cell
Cell: a = 4.988 Å, b = 9.606 Å, c = 13.118 Å, α = 97.12 °, β = 100.82 °, γ = 95.11 °
Li: neighbours 6 O at 1.98–2.27 Å
Ti: neighbours 6 O at 1.89–2.04 Å
Cr: neighbours 6 O at 1.83–1.98 Å
O: neighbours 0 to 2 Ti at 1.89–2.04 Å, 0 to 2 Cr at 1.83–1.98 Å, 4 Li at 1.98–2.27 Å
Volume 608.5 Å³ per formula unit, formation energy -180.41 eV per formula unit

### Li32Cr13Ti3O48
Space group P1 (No. 1), 96 atoms in the conventional cell
Cell: a = 4.953 Å, b = 8.571 Å, c = 19.170 Å, α = 98.51 °, β = 94.77 °, γ = 90.26 °
Li: neighbours 6 O at 1.97–2.24 Å
Ti: neighbours 6 O at 1.89–2.03 Å
Cr: neighbours 6 O at 1.81–1.99 Å
O: neighbours 1 to 2 Cr at 1.81–1.99 Å, 4 Li at 1.97–2.24 Å, 0 to 1 Ti at 1.89–2.03 Å
Volume 801.9 Å³ per formula unit, formation energy -226.16 eV per formula unit

### Li4Cr5TiO12
Space group P-1 (No. 2), 66 atoms in the conventional cell
Cell: a = 8.670 Å, b = 8.730 Å, c = 10.181 Å, α = 86.86 °, β = 82.49 °, γ = 60.25 °
Li ×2 at 0.5829 0.9396 0.7194; neighbours 4 O at 1.83–2.05 Å
Li ×2 at 0.1583 0.4188 0.7653; neighbours 5 O at 2.04–2.20 Å
Li ×2 at 0.8359 0.4044 0.7620; neighbours 5 O at 2.01–2.21 Å
Li ×2 at 0.2480 0.9364 0.7189; neighbours 4 O at 1.82–2.05 Å
Li ×2 at 0.0806 0.0735 0.2838; neighbours 4 O at 1.83–2.09 Å
Li ×2 at 0.4982 0.5883 0.2354; neighbours 5 O at 2.01–2.18 Å
Ti ×2 at 0.6672 0.6677 0.9880; neighbours 6 O at 1.93–1.99 Å
Ti ×1 at 0.0000 0.0000 0.0000; neighbours 6 O at 1.95 Å
Cr ×2 at 0.8358 0.4971 0.4993; neighbours 6 O at 1.94–2.00 Å
Cr ×2 at 0.1651 0.1680 0.5137; neighbours 6 O at 1.94–2.01 Å
Cr ×2 at 0.5055 0.8280 0.4931; neighbours 6 O at 1.82–1.99 Å
Cr ×2 at 0.3317 0.0001 0.9999; neighbours 6 O at 1.97–1.99 Å
Cr ×2 at 0.9967 0.3342 0.0098; neighbours 6 O at 1.97–2.00 Å
Cr ×2 at 0.1692 0.8331 0.4871; neighbours 6 O at 1.96–2.00 Å
Cr ×1 at 0.5000 0.5000 0.5000; neighbours 6 O at 1.97–2.00 Å
Cr ×2 at 0.6646 0.3344 0.0100; neighbours 6 O at 1.96–1.99 Å
O ×2 at 0.6158 0.9558 0.3924; neighbours 3 Cr at 1.97–2.00 Å, 2 Li at 1.98–2.05 Å
O ×2 at 0.9651 0.6047 0.3903; neighbours 3 Cr at 1.97–1.99 Å, 2 Li at 2.10–2.14 Å
O ×2 at 0.4278 0.1108 0.1043; neighbours 1 Li at 1.83 Å, 1 Ti at 1.93 Å, 2 Cr at 1.97 Å
O ×2 at 0.0898 0.4571 0.1080; neighbours 1 Ti at 1.97 Å, 2 Cr at 1.99 Å, 2 Li at 2.14–2.19 Å
O ×2 at 0.7643 0.7718 0.0940; neighbours 1 Ti at 1.95 Å, 2 Cr at 1.97 Å, 1 Li at 2.04 Å
O ×2 at 0.3041 0.2685 0.4114; neighbours 3 Cr at 1.82–1.98 Å, 1 Li at 2.05 Å
O ×2 at 0.9643 0.2690 0.4101; neighbours 3 Cr at 1.94–1.96 Å, 1 Li at 1.94 Å
O ×2 at 0.2977 0.9538 0.3948; neighbours 2 Li at 1.95–2.09 Å, 3 Cr at 1.96–2.01 Å
O ×2 at 0.7521 0.4611 0.1079; neighbours 2 Cr at 1.99 Å, 1 Ti at 1.99 Å, 2 Li at 2.14–2.18 Å
O ×2 at 0.4334 0.7721 0.0937; neighbours 1 Ti at 1.95 Å, 2 Cr at 1.96–1.98 Å, 1 Li at 2.01 Å
O ×2 at 0.0943 0.1078 0.1044; neighbours 1 Li at 1.83 Å, 1 Ti at 1.95 Å, 2 Cr at 1.97 Å
O ×2 at 0.6298 0.6078 0.3917; neighbours 3 Cr at 1.95–2.00 Å, 2 Li at 2.13–2.20 Å
O ×2 at 0.0462 0.0437 0.6083; neighbours 3 Cr at 1.98–2.00 Å, 2 Li at 1.99–2.04 Å
O ×2 at 0.5801 0.5427 0.8921; neighbours 1 Ti at 1.96 Å, 2 Cr at 1.99 Å, 2 Li at 2.15–2.21 Å
O ×2 at 0.2341 0.8921 0.8956; neighbours 1 Li at 1.82 Å, 1 Ti at 1.95 Å, 2 Cr at 1.97 Å
O ×2 at 0.9022 0.2232 0.9051; neighbours 1 Ti at 1.95 Å, 2 Cr at 1.97 Å, 1 Li at 2.01 Å
O ×2 at 0.3785 0.7326 0.5893; neighbours 3 Cr at 1.85–1.99 Å, 1 Li at 2.01 Å
O ×2 at 0.7025 0.3943 0.6090; neighbours 3 Cr at 1.97–1.99 Å, 2 Li at 2.09–2.15 Å
Volume 221.1 Å³ per formula unit, formation energy -53.35 eV per formula unit

### Li32Cr11Ti5O48
Space group P1 (No. 1), 96 atoms in the conventional cell
Cell: a = 4.957 Å, b = 4.958 Å, c = 37.844 Å, α = 91.12 °, β = 91.07 °, γ = 119.91 °
Li: neighbours 6 O at 1.98–2.26 Å
Ti: neighbours 6 O at 1.91–1.98 Å
Cr: neighbours 6 O at 1.84–1.97 Å
O: neighbours 1 to 2 Cr at 1.84–1.97 Å, 0 to 1 Ti at 1.91–1.98 Å, 4 Li at 1.98–2.26 Å
Volume 805.5 Å³ per formula unit, formation energy -233.66 eV per formula unit

### Li24Cr7Ti5O36
Space group P1 (No. 1), 72 atoms in the conventional cell
Cell: a = 4.966 Å, b = 9.599 Å, c = 13.170 Å, α = 97.25 °, β = 100.66 °, γ = 94.69 °
Li: neighbours 6 O at 1.98–2.29 Å
Ti: neighbours 6 O at 1.89–2.05 Å, 0 to 1 Ti at 2.89 Å
Cr: neighbours 6 O at 1.82–1.99 Å
O: neighbours 0 to 2 Cr at 1.82–1.99 Å, 0 to 2 Ti at 1.89–2.05 Å, 4 Li at 1.98–2.29 Å
Volume 608.4 Å³ per formula unit, formation energy -180.32 eV per formula unit